Median bond lengths in relaxed crystals (calculated, from a machine-learned potential)

| bond | neighbours | average length, median (Å) | average length, middle 80% (Å) | crystals | example |
| --- | --- | --- | --- | --- | --- |
| Pd–Te | 6 | 2.69 | 2.68–2.70 | 5 | NbPdTe5 |

| bond | neighbours | average length, median (Å) | average length, middle 80% (Å) | crystals | example |
| --- | --- | --- | --- | --- | --- |
| Pu–N | 6 | 2.46 | 2.44–2.50 | 4 | PuN |

Rb–Se: neighbours 4; average length, median 3.03 Å; average length, middle 80% 2.98–3.37 Å; crystals 11; example RbCoCu3Se4. Rb–Se: neighbours 6; average length, median 3.45 Å; average length, middle 80% 3.39–3.65 Å; crystals 30; example RbBi4Se7. Rb–Se: neighbours 7; average length, median 3.54 Å; average length, middle 80% 3.48–3.63 Å; crystals 11; example Rb2SnSe3. Rb–Se: neighbours 8; average length, median 3.55 Å; average length, middle 80% 3.46–3.63 Å; crystals 36; example Rb2CuNbSe4. Rb–Se: neighbours 9; average length, median 3.62 Å; average length, middle 80% 3.50–3.69 Å; crystals 14; example Rb2MoSe4. Rb–Se: neighbours 10; average length, median 3.65 Å; average length, middle 80% 3.50–3.83 Å; crystals 15; example RbMo6Se7.